Crystal structures (computed, ±0.05 eV per atom)

### Na5Y2Ti2SiP5O24
Space group P1 (No. 1), 117 atoms in the conventional cell
Cell: a = 8.811 Å, b = 8.873 Å, c = 22.082 Å, α = 89.75 °, β = 89.75 °, γ = 60.74 °
Na: neighbours 6 to 9 O at 2.26–3.05 Å
Y: neighbours 6 to 7 O at 2.11–2.62 Å
Ti: neighbours 6 O at 1.81–2.25 Å
Si: neighbours 4 O at 1.58–1.69 Å
P: neighbours 4 O at 1.49–1.60 Å
O: neighbours 0 to 1 P at 1.49–1.60 Å, 0 to 2 Y at 2.11–2.62 Å, 0 to 3 Na at 2.26–3.05 Å, 0 to 1 Ti at 1.81–2.25 Å, 0 to 1 Si at 1.58–1.69 Å
Volume 502.0 Å³ per formula unit, formation energy -114.08 eV per formula unit

---

### TaNb2Re
Space group Fm-3m (No. 225), 16 atoms in the conventional cell
Cell: a = 6.452 Å
Ta ×4 at 0.0000 0.0000 0.0000
Nb ×8 at 0.7500 0.2500 0.7500
Re ×4 at 0.0000 0.0000 0.5000
Volume 67.1 Å³ per formula unit, formation energy -0.72 eV per formula unit

---

### Ce5AgPb3
Space group P6_3/mcm (No. 193), 18 atoms in the conventional cell
Cell: a = 9.636 Å, c = 6.711 Å
Ce ×4 at 0.3333 0.6667 0.0000
Ce ×6 at 0.7246 0.0000 0.7500
Ag ×2 at 0.0000 0.0000 0.0000
Pb ×6 at 0.3768 0.0000 0.7500
Volume 269.8 Å³ per formula unit, formation energy -6.08 eV per formula unit

---

### NaMn2O4
Space group Pmma (No. 51), 14 atoms in the conventional cell
Cell: a = 8.806 Å, b = 2.850 Å, c = 6.449 Å
Na ×2 at 0.5000 0.5000 0.0000
Mn ×2 at 0.7500 0.0000 0.2823
Mn ×2 at 0.5000 0.5000 0.5000
O ×2 at 0.7500 0.5000 0.0950
O ×4 at 0.4693 0.0000 0.6992
O ×2 at 0.7500 0.5000 0.4834
Volume 80.9 Å³ per formula unit, formation energy -13.89 eV per formula unit